Lowest-energy products of mixtures of solids, 0 K (computed)

7 USe3 + 9 Pb -> 9 PbSe + U7Se12   -5.47 ± 1.4 eV
CaS + Pd: no products of lower energy found
NiI2 + Ir: no products of lower energy found

---

Bond lengths by coordination number

bond,neighbours,"average length, median (Å)","average length, middle 80% (Å)",crystals,example
U–Se,6,2.85,2.83–2.89,20,RbAgUSe3
U–Se,8,2.97,2.91–3.05,44,NiMnU2Se6
U–Se,9,3.01,2.93–3.06,8,U7Se12O2

---

Crystal structures (±1.5 kcal/mol per atom)

KUHSeO7
Space group P2_1/c (No. 14), 44 atoms in the conventional cell
Cell: a = 8.265 Å, b = 8.110 Å, c = 10.877 Å, β = 105.61 °
K ×4 at 0.9318 0.9365 0.2115; neighbours 9 O at 2.61–3.30 Å
U ×4 at 0.4436 0.0716 0.2343; neighbours 6 O at 1.78–2.34 Å
H ×4 at 0.4456 0.8175 0.4142; neighbours 1 O at 0.97 Å
Se ×4 at 0.8160 0.2531 0.4638; neighbours 4 O at 1.61–1.67 Å
O ×4 at 0.5038 0.3254 0.1565; neighbours 1 H at 0.97 Å, 2 U at 2.30–2.33 Å
O ×4 at 0.7837 0.4473 0.4114; neighbours 1 Se at 1.67 Å, 1 U at 2.34 Å, 2 K at 3.00–3.30 Å
O ×4 at 0.9427 0.1671 0.3942; neighbours 1 Se at 1.61 Å, 2 K at 2.71–2.80 Å
O ×4 at 0.5932 0.9949 0.1576; neighbours 1 U at 1.78 Å, 1 K at 2.74 Å
O ×4 at 0.6268 0.1658 0.4229; neighbours 1 Se at 1.66 Å, 1 U at 2.33 Å
O ×4 at 0.8792 0.2436 0.1171; neighbours 1 Se at 1.61 Å, 2 K at 2.61–2.68 Å
O ×4 at 0.2856 0.1460 0.3036; neighbours 1 U at 1.78 Å, 2 K at 2.94–3.30 Å
Volume 175.6 Å³ per formula unit, formation energy -507 kcal/mol

Hf2NbIr
Space group Fm-3m (No. 225), 16 atoms in the conventional cell
Cell: a = 6.589 Å
Hf ×8 at 0.7500 0.2500 0.7500; neighbours 4 Ir at 2.85 Å, 4 Nb at 2.85 Å, 6 Hf at 3.29 Å
Nb ×4 at 0.5000 0.5000 0.0000; neighbours 8 Hf at 2.85 Å, 6 Ir at 3.29 Å
Ir ×4 at 0.0000 0.5000 0.0000; neighbours 8 Hf at 2.85 Å, 6 Nb at 3.29 Å
Volume 71.5 Å³ per formula unit, formation energy -42 kcal/mol
Same arrangement of atoms: MgCo2Si, FeIrAl2, Lu2TcAg, MgPt2Ga

---

U2G3Si5 (C2/c), G = Fe, Ru and Os

| compound | a (Å) | b (Å) | c (Å) | β (°) | volume per formula unit (Å³) | G–Si distance (Å) | formation energy from the elements (kcal/mol) |
| --- | --- | --- | --- | --- | --- | --- | --- |
| U2Fe3Si5 | 10.774 | 11.414 | 5.485 | 119.3 | 147.0 | 2.26 | -124 |
| U2Ru3Si5 | 11.066 | 11.739 | 5.682 | 119.2 | 161.1 | 2.34 | -159 |
| U2Os3Si5 | 11.071 | 11.726 | 5.736 | 118.9 | 162.9 | 2.34 | -133 |

---

UM2Si2 (I4/mmm), M = Co, Rh and Ir

- UCo2Si2: a 3.884 Å, c 9.610 Å, M–Si distance 2.28 Å, formation energy from the elements -78 kcal/mol
- URh2Si2: a 3.999 Å, c 10.027 Å, M–Si distance 2.39 Å, formation energy from the elements -108 kcal/mol
- UIr2Si2: a 4.016 Å, c 10.017 Å, M–Si distance 2.40 Å, formation energy from the elements -102 kcal/mol

---

U2ASi3 (Pmm2), A = Fe, Co, Ni and Cu

compound	a (Å)	b (Å)	c (Å)	volume per formula unit (Å³)	A–Si distance (Å)	energy of formation (kcal/mol)
U2FeSi3	3.729	4.079	6.912	105.1	2.30	-67
U2CoSi3	3.820	4.026	6.847	105.3	2.26	-77
U2NiSi3	3.914	4.000	6.827	106.9	2.23	-81
U2CuSi3	3.958	4.019	6.874	109.3	2.27	-64

---

MgU2Si2O18 polymorphs (±15 kJ/mol)

a) C2, 341.1 Å³ per formula unit, relative energy 493.3 kJ/mol; a = 15.626 Å, b = 7.119 Å, c = 6.815 Å, β = 115.8 °
   Mg: 6 O at 2.01–2.41 Å
   U: 7 O at 1.76–2.52 Å
   Si: 4 O at 1.56–1.92 Å
   O: 0 to 2 O at 1.30–1.40 Å, 0 to 1 Si at 1.56–1.92 Å, 0 to 2 U at 1.76–2.52 Å, 0 to 1 Mg at 2.01–2.41 Å
b) P1, 347.7 Å³ per formula unit, relative energy 0.0 kJ/mol; a = 6.864 Å, b = 7.008 Å, c = 8.034 Å, α = 115.8 °, β = 91.2 °, γ = 90.1 °
   Mg: 4 O at 1.88–2.21 Å
   U: 7 O at 1.77–2.49 Å
   Si: 4 O at 1.58–1.65 Å
   O: 0 to 2 U at 1.77–2.49 Å, 0 to 1 Mg at 1.88–2.21 Å, 0 to 1 Si at 1.58–1.65 Å, 0 to 2 O at 1.25–1.28 Å

---

Crystal structures (±4 kJ/mol per atom)

USi2O2
Space group Ima2 (No. 46), 40 atoms in the conventional cell
Cell: a = 9.043 Å, b = 17.448 Å, c = 9.045 Å
U ×4 at 0.2500 0.2507 0.9989; neighbours 2 O at 2.05 Å
U ×4 at 0.5000 0.5000 0.2512; neighbours 2 O at 2.05 Å
Si ×4 at 0.2500 0.4117 0.4134; neighbours 1 O at 1.71 Å, 2 Si at 2.45 Å
Si ×4 at 0.2500 0.4126 0.0874; neighbours 1 O at 1.71 Å, 2 Si at 2.46 Å
Si ×8 at 0.4130 0.1621 0.7497; neighbours 1 O at 1.71 Å, 2 Si at 2.45 Å
O ×4 at 0.2500 0.3604 0.5740; neighbours 1 Si at 1.71 Å, 1 U at 2.06 Å
O ×4 at 0.2500 0.3622 0.9258; neighbours 1 Si at 1.71 Å, 1 U at 2.05 Å
O ×8 at 0.0741 0.6112 0.2503; neighbours 1 Si at 1.71 Å, 1 U at 2.05 Å
Volume 178.4 Å³ per formula unit, formation energy -589 kJ/mol

USiO7
Space group P1 (No. 1), 18 atoms in the conventional cell
Cell: a = 5.389 Å, b = 6.959 Å, c = 8.554 Å, α = 113.53 °, β = 108.25 °, γ = 90.64 °
U ×1 at 0.3919 0.1940 0.4059; neighbours 7 O at 1.76–2.80 Å
U ×1 at 0.6081 0.7882 0.5941; neighbours 7 O at 1.76–2.80 Å
Si ×1 at 0.1804 0.5986 0.2085; neighbours 4 O at 1.61–1.66 Å
Si ×1 at 0.8197 0.3903 0.7915; neighbours 4 O at 1.61–1.66 Å
O ×1 at 0.3991 0.8270 0.7234; neighbours 1 U at 1.76 Å
O ×1 at 0.6002 0.1094 0.2761; neighbours 1 U at 1.76 Å
O ×1 at 0.8384 0.7591 0.4820; neighbours 1 U at 1.76 Å
O ×1 at 0.1615 0.2708 0.5180; neighbours 1 U at 1.76 Å
O ×1 at 0.3276 0.4786 0.3304; neighbours 1 Si at 1.61 Å, 2 U at 2.31–2.43 Å
O ×1 at 0.6723 0.1481 0.6699; neighbours 1 Si at 1.61 Å, 2 U at 2.31–2.44 Å
O ×1 at 0.2825 0.8447 0.3506; neighbours 1 Si at 1.62 Å, 2 U at 2.31–2.44 Å
O ×1 at 0.7181 0.4948 0.6491; neighbours 1 Si at 1.62 Å, 2 U at 2.32–2.44 Å
O ×1 at 0.8646 0.4895 0.1195; neighbours 1 O at 1.47 Å, 1 Si at 1.66 Å
O ×1 at 0.1357 0.3742 0.8809; neighbours 1 O at 1.47 Å, 1 Si at 1.66 Å
O ×1 at 0.2610 0.5829 0.0324; neighbours 1 O at 1.47 Å, 1 Si at 1.66 Å
O ×1 at 0.7390 0.5464 0.9674; neighbours 1 O at 1.47 Å, 1 Si at 1.66 Å
O ×1 at 0.0212 0.9548 0.9296; neighbours 1 O at 1.20 Å, 1 U at 2.80 Å
O ×1 at 0.9787 0.0246 0.0705; neighbours 1 O at 1.20 Å, 1 U at 2.80 Å
Volume 137.9 Å³ per formula unit, formation energy -1936 kJ/mol

---

USiS polymorphs (±0.5 kcal/mol)

a) P4/nmm, 58.3 Å³ per formula unit, relative energy 0.0 kcal/mol; a = 3.750 Å, c = 8.284 Å; origin choice 2
   U (0.250, 0.250, 0.285): 5 S at 2.74–2.87 Å, 4 Si at 3.02 Å
   Si (0.250, 0.750, 0.000): 4 Si at 2.65 Å, 4 U at 3.02 Å
   S (0.250, 0.250, 0.632): 5 U at 2.74–2.87 Å

b) P4/nmm, 59.9 Å³ per formula unit, relative energy 46.9 kcal/mol; a = 4.080 Å, c = 7.199 Å; origin choice 2
   U (0.250, 0.250, 0.752): 4 S at 2.71 Å, 5 Si at 2.79–3.00 Å
   Si (0.250, 0.250, 0.365): 5 U at 2.79–3.00 Å
   S (0.750, 0.250, 0.000): 4 U at 2.71 Å

---

UX2Si2 (I4/mmm), X = Fe, Ru and Os (±6 kJ/mol per atom)

compound: UFe2Si2, URu2Si2, UOs2Si2
a (Å): 3.952, 4.127, 4.128
c (Å): 9.347, 9.525, 9.599
X–Si distance (Å): 2.28, 2.37, 2.39
formation energy (kJ/mol): -266, -363, -280